Polymorphs of Ca2Co2O5 (calculated, ±1.4 kcal/mol)

1) Pbcm, 106.9 Å³ per formula unit, energy above the lowest 0.0 kcal/mol; a = 5.243 Å, b = 10.908 Å, c = 14.949 Å
   Ca: 8 O at 2.30–2.84 Å
   Co: 4 to 6 O at 1.79–2.14 Å
   O: 2 Co at 1.79–2.14 Å, 2 to 4 Ca at 2.30–2.84 Å
2) Pbam, 102.6 Å³ per formula unit, energy above the lowest 13.0 kcal/mol; a = 5.220 Å, b = 9.679 Å, c = 4.061 Å
   Ca: 8 O at 2.34–2.70 Å
   Co: 5 O at 1.81–2.03 Å
   O: 2 Co at 1.81–2.03 Å, 2 to 4 Ca at 2.34–2.70 Å
3) Pmc2_1, 107.8 Å³ per formula unit, energy above the lowest 2.9 kcal/mol; a = 7.624 Å, b = 5.400 Å, c = 5.234 Å
   Ca: 9 O at 2.30–3.09 Å
   Co: 4 to 6 O at 1.80–2.17 Å
   O: 2 Co at 1.80–2.17 Å, 2 to 4 Ca at 2.30–3.09 Å
4) Ima2, 106.8 Å³ per formula unit, energy above the lowest 0.0 kcal/mol; a = 14.946 Å, b = 5.457 Å, c = 5.238 Å
   Ca: 8 O at 2.30–2.82 Å
   Co: 4 to 6 O at 1.80–2.14 Å
   O: 2 Co at 1.80–2.14 Å, 2 to 4 Ca at 2.30–2.82 Å

* * *

Polymorphs of Ca2CoN2 (±3 kJ/mol)

a) I4/mmm, 77.5 Å³ per formula unit, energy above the lowest 0.0 kJ/mol
   Ca: 5 N at 2.47–2.51 Å
   Co: 2 N at 1.79 Å
   N: 1 Co at 1.79 Å, 5 Ca at 2.47–2.51 Å

b) C2/m, 76.5 Å³ per formula unit, energy above the lowest 15.5 kJ/mol
   Ca: 5 N at 2.41–2.69 Å
   Ca: 4 N at 2.34–2.48 Å
   Co: 3 N at 1.82–2.02 Å, 1 Co at 2.37 Å
   N: 1 Co at 1.85 Å, 5 Ca at 2.34–2.46 Å
   N: 2 Co at 1.82–2.02 Å, 4 Ca at 2.41–2.69 Å

c) I4/mcm, 105.7 Å³ per formula unit, energy above the lowest 100.3 kJ/mol
   Ca: 4 N at 2.40–2.44 Å
   Co: 2 N at 1.79 Å
   N: 1 Co at 1.79 Å, 4 Ca at 2.40–2.44 Å